Crystal structures (calculated, machine-learned potential, ±0.03 eV/atom)

MgCo6O6F6
Space group P1 (No. 1), 19 atoms in the conventional cell
Cell: a = 5.042 Å, b = 5.057 Å, c = 8.545 Å, α = 90.10 °, β = 90.29 °, γ = 99.41 °
Mg ×1 at 0.4635 0.9335 0.6540; neighbours 3 F at 1.92–1.97 Å, 3 O at 1.92–2.39 Å
Co ×1 at 0.0487 0.0653 0.0003; neighbours 3 O at 1.81–2.06 Å, 3 F at 1.92–2.22 Å
Co ×1 at 0.9656 0.9826 0.3266; neighbours 3 O at 1.92–2.05 Å, 3 F at 1.98–2.14 Å
Co ×1 at 0.9622 0.9935 0.6652; neighbours 3 O at 1.95–2.02 Å, 3 F at 2.03–2.09 Å
Co ×1 at 0.4102 0.6131 0.1638; neighbours 3 O at 1.76–1.96 Å, 2 F at 2.11 Å
Co ×1 at 0.6009 0.4310 0.8466; neighbours 3 O at 1.77–1.94 Å, 2 F at 1.96–2.18 Å
Co ×1 at 0.6002 0.4356 0.4783; neighbours 3 O at 1.79–1.96 Å, 2 F at 2.04–2.19 Å
O ×1 at 0.7887 0.1648 0.8313; neighbours 3 Co at 1.77–2.06 Å, 1 Mg at 2.39 Å
O ×1 at 0.7563 0.1436 0.4984; neighbours 3 Co at 1.79–2.05 Å, 1 Mg at 2.14 Å
O ×1 at 0.6831 0.6784 0.3209; neighbours 3 Co at 1.83–1.92 Å
O ×1 at 0.6838 0.6581 0.6652; neighbours 1 Mg at 1.92 Å, 3 Co at 1.94–2.02 Å
O ×1 at 0.3141 0.3518 0.9946; neighbours 3 Co at 1.81–1.96 Å
O ×1 at 0.1902 0.8497 0.1623; neighbours 3 Co at 1.76–1.99 Å
F ×1 at 0.8207 0.1834 0.1562; neighbours 2 Co at 1.92–1.98 Å
F ×1 at 0.7201 0.7157 0.9989; neighbours 3 Co at 1.96–2.22 Å
F ×1 at 0.3200 0.2694 0.6617; neighbours 1 Mg at 1.95 Å, 3 Co at 2.09–2.19 Å
F ×1 at 0.2717 0.3283 0.3370; neighbours 3 Co at 2.04–2.14 Å
F ×1 at 0.2056 0.8501 0.8259; neighbours 1 Mg at 1.97 Å, 2 Co at 2.05–2.08 Å
F ×1 at 0.1805 0.8245 0.5055; neighbours 1 Mg at 1.92 Å, 2 Co at 2.03–2.10 Å
Volume 214.9 Å³ per formula unit, formation energy -1.730 eV/atom

Zn11CuMo12O48
Space group P1 (No. 1), 72 atoms in the conventional cell
Cell: a = 9.720 Å, b = 10.115 Å, c = 11.879 Å, α = 114.15 °, β = 100.97 °, γ = 94.33 °
Zn: neighbours 5 to 6 O at 1.93–2.23 Å
Cu: neighbours 5 O at 1.91–2.29 Å
Mo: neighbours 4 O at 1.72–1.83 Å
O: neighbours 1 Mo at 1.72–1.83 Å, 0 to 2 Zn at 1.93–2.23 Å, 0 to 1 Cu at 1.91–2.29 Å
Volume 1030.8 Å³ per formula unit, formation energy -1.913 eV/atom